Relaxed crystal structures (calculated, ±0.05 eV/atom)

### K2PrH4N5O17
Space group Fdd2 (No. 43), 232 atoms in the conventional cell
Cell: a = 11.084 Å, b = 21.136 Å, c = 12.113 Å
K ×16 at 0.6918 0.3533 0.4813; neighbours 10 O at 2.71–3.51 Å
Pr ×8 at 0.2500 0.7500 0.0006; neighbours 12 O at 2.55–2.66 Å
H ×16 at 0.2885 0.3961 0.4599; neighbours 1 O at 0.97 Å
H ×16 at 0.1865 0.3915 0.5431; neighbours 1 O at 0.97 Å
N ×16 at 0.9873 0.2599 0.5606; neighbours 3 O at 1.22–1.27 Å
N ×16 at 0.6930 0.3245 0.7916; neighbours 3 O at 1.23–1.27 Å
N ×8 at 0.7500 0.2500 0.2551; neighbours 3 O at 1.23–1.26 Å
O ×16 at 0.0654 0.3000 0.5919; neighbours 1 N at 1.27 Å, 1 Pr at 2.55 Å
O ×16 at 0.5278 0.7110 0.5130; neighbours 1 N at 1.27 Å, 1 Pr at 2.60 Å, 2 K at 2.81–3.51 Å
O ×16 at 0.8799 0.2681 0.5757; neighbours 1 N at 1.22 Å, 2 K at 2.92–2.98 Å
O ×16 at 0.6090 0.3087 0.8553; neighbours 1 N at 1.25 Å, 1 Pr at 2.66 Å, 1 K at 3.02 Å
O ×16 at 0.7995 0.3107 0.8214; neighbours 1 N at 1.27 Å, 1 Pr at 2.58 Å
O ×16 at 0.6733 0.3523 0.7046; neighbours 1 N at 1.23 Å, 2 K at 2.71–2.75 Å
O ×16 at 0.2083 0.7043 0.2009; neighbours 1 N at 1.26 Å, 1 Pr at 2.65 Å, 1 K at 2.73 Å
O ×8 at 0.2500 0.7500 0.3566; neighbours 1 N at 1.23 Å, 2 K at 2.73 Å
O ×16 at 0.2642 0.3726 0.5251; neighbours 2 H at 0.97 Å, 1 Pr at 2.61 Å, 1 K at 3.22 Å
Volume 354.7 Å³ per formula unit, formation energy -1.069 eV/atom

### Sc3InC
Space group Pm-3m (No. 221), 5 atoms in the conventional cell
Cell: a = 4.522 Å
Sc ×3 at 0.0000 0.5000 0.0000; neighbours 2 C at 2.26 Å, 4 In at 3.20 Å, 8 Sc at 3.20 Å
In ×1 at 0.5000 0.5000 0.5000; neighbours 12 Sc at 3.20 Å
C ×1 at 0.0000 0.0000 0.0000; neighbours 6 Sc at 2.26 Å
Volume 92.4 Å³ per formula unit, formation energy -0.795 eV/atom
Same arrangement of atoms: Cr3RhN, Fe3ZnC, Pr3SnN, Ca3SbP

### CaMg14YO16
Space group Pmmm (No. 47), 32 atoms in the conventional cell
Cell: a = 4.350 Å, b = 8.630 Å, c = 8.706 Å
Ca ×1 at 0.5000 0.0000 0.0000; neighbours 6 O at 2.17–2.29 Å
Y ×1 at 0.5000 0.0000 0.5000; neighbours 6 O at 2.16–2.25 Å
Mg ×1 at 0.5000 0.5000 0.0000; neighbours 6 O at 2.03–2.19 Å
Mg ×1 at 0.5000 0.5000 0.5000; neighbours 6 O at 2.07–2.17 Å
Mg ×2 at 0.0000 0.0000 0.2413; neighbours 6 O at 2.10–2.25 Å
Mg ×2 at 0.0000 0.5000 0.2482; neighbours 6 O at 2.15–2.19 Å
Mg ×2 at 0.0000 0.2593 0.0000; neighbours 6 O at 2.08–2.24 Å
Mg ×2 at 0.0000 0.2643 0.5000; neighbours 6 O at 2.03–2.28 Å
Mg ×4 at 0.5000 0.2617 0.2452; neighbours 6 O at 2.06–2.26 Å
O ×2 at 0.5000 0.2650 0.0000; neighbours 5 Mg at 2.03–2.18 Å, 1 Ca at 2.29 Å
O ×2 at 0.5000 0.2604 0.5000; neighbours 5 Mg at 2.07–2.22 Å, 1 Y at 2.25 Å
O ×4 at 0.0000 0.2505 0.2498; neighbours 6 Mg at 2.15–2.18 Å
O ×1 at 0.0000 0.0000 0.0000; neighbours 4 Mg at 2.10–2.24 Å, 2 Ca at 2.17 Å
O ×1 at 0.0000 0.0000 0.5000; neighbours 2 Y at 2.17 Å, 4 Mg at 2.25–2.28 Å
O ×1 at 0.0000 0.5000 0.0000; neighbours 6 Mg at 2.08–2.17 Å
O ×1 at 0.0000 0.5000 0.5000; neighbours 6 Mg at 2.03–2.19 Å
O ×2 at 0.5000 0.0000 0.2521; neighbours 1 Y at 2.16 Å, 4 Mg at 2.18–2.26 Å, 1 Ca at 2.19 Å
O ×2 at 0.5000 0.5000 0.2512; neighbours 6 Mg at 2.06–2.19 Å
Volume 326.8 Å³ per formula unit, formation energy -3.002 eV/atom

### Tb2Bi2O7
Space group Imm2 (No. 44), 44 atoms in the conventional cell
Cell: a = 7.402 Å, b = 7.782 Å, c = 10.816 Å
Tb ×4 at 0.2537 0.0000 0.6250; neighbours 8 O at 2.16–2.75 Å
Tb ×4 at 0.0000 0.7579 0.8667; neighbours 8 O at 2.19–2.70 Å
Bi ×4 at 0.5000 0.7569 0.8816; neighbours 6 O at 2.08 Å
Bi ×4 at 0.7690 0.0000 0.1324; neighbours 6 O at 2.18–2.45 Å
O ×8 at 0.7042 0.7721 0.0130; neighbours 2 Bi at 2.08–2.25 Å, 2 Tb at 2.47–2.70 Å
O ×8 at 0.7207 0.2517 0.7615; neighbours 2 Bi at 2.09–2.39 Å, 2 Tb at 2.36–2.46 Å
O ×2 at 0.5000 0.0000 0.7998; neighbours 2 Bi at 2.09 Å, 2 Tb at 2.63 Å
O ×2 at 0.5000 0.0000 0.4949; neighbours 4 Tb at 2.30–2.44 Å
O ×2 at 0.5000 0.0000 0.2144; neighbours 2 Bi at 2.18 Å, 2 Tb at 2.60 Å
O ×2 at 0.0000 0.0000 0.9697; neighbours 2 Tb at 2.19 Å, 2 Bi at 2.45 Å
O ×2 at 0.0000 0.0000 0.7243; neighbours 4 Tb at 2.16–2.43 Å
O ×2 at 0.0000 0.0000 0.4388; neighbours 2 Bi at 2.09 Å, 2 Tb at 2.75 Å
Volume 155.7 Å³ per formula unit, formation energy -2.310 eV/atom

### Cs2AuCl
Space group P4/mmm (No. 123), 4 atoms in the conventional cell
Cell: a = 5.893 Å, c = 4.108 Å
Cs ×2 at 0.0000 0.5000 0.5000; neighbours 4 Au at 3.59 Å, 4 Cl at 3.59 Å
Au ×1 at 0.5000 0.5000 0.0000; neighbours 8 Cs at 3.59 Å
Cl ×1 at 0.0000 0.0000 0.0000; neighbours 8 Cs at 3.59 Å
Volume 142.7 Å³ per formula unit, formation energy -1.230 eV/atom

### Rb2Cu2Mo3O12
Space group C2/c (No. 15), 152 atoms in the conventional cell
Cell: a = 27.662 Å, b = 5.090 Å, c = 18.988 Å, β = 106.94 °
Rb ×8 at 0.8177 0.6944 0.2240; neighbours 8 O at 2.80–3.39 Å
Rb ×4 at 0.5000 0.2879 0.2500; neighbours 8 O at 2.83–3.18 Å
Rb ×4 at 0.7500 0.7500 0.5000; neighbours 10 O at 2.84–3.69 Å
Cu ×8 at 0.5996 0.7647 0.5480; neighbours 5 O at 1.90–2.40 Å
Cu ×8 at 0.9223 0.2365 0.5467; neighbours 5 O at 1.92–2.34 Å
Mo ×8 at 0.6137 0.7627 0.3637; neighbours 4 O at 1.72–1.82 Å
Mo ×8 at 0.6837 0.7514 0.1119; neighbours 4 O at 1.73–1.81 Å
Mo ×8 at 0.5163 0.7304 0.0737; neighbours 5 O at 1.71–2.50 Å
O ×8 at 0.8593 0.9654 0.9523; neighbours 1 Mo at 1.81 Å, 2 Cu at 1.90–2.34 Å, 1 Rb at 3.69 Å
O ×8 at 0.7361 0.2021 0.5807; neighbours 1 Mo at 1.73 Å, 3 Rb at 2.85–3.26 Å
O ×8 at 0.8472 0.5565 0.3807; neighbours 1 Mo at 1.80 Å, 1 Cu at 1.91 Å, 1 Rb at 2.93 Å
O ×8 at 0.5420 0.4437 0.9842; neighbours 2 Mo at 1.89–2.50 Å, 2 Cu at 1.97–2.00 Å
O ×8 at 0.8249 0.2018 0.1384; neighbours 1 Mo at 1.74 Å, 3 Rb at 2.84–3.09 Å
O ×8 at 0.7060 0.3758 0.7001; neighbours 1 Mo at 1.73 Å, 3 Rb at 2.80–3.39 Å
O ×8 at 0.5528 0.5105 0.1344; neighbours 1 Mo at 1.71 Å, 1 Rb at 3.18 Å
O ×8 at 0.5543 0.9338 0.0284; neighbours 1 Mo at 1.86 Å, 2 Cu at 1.95–2.00 Å
O ×8 at 0.6178 0.9653 0.4441; neighbours 1 Mo at 1.82 Å, 2 Cu at 1.92–2.40 Å, 1 Rb at 3.67 Å
O ×8 at 0.5054 0.0527 0.8737; neighbours 1 Mo at 1.71 Å, 1 Rb at 2.89 Å
O ×8 at 0.5839 0.0753 0.7830; neighbours 1 Mo at 1.72 Å, 2 Rb at 2.89–3.08 Å
O ×8 at 0.9174 0.9548 0.1312; neighbours 1 Mo at 1.80 Å, 1 Cu at 1.92 Å, 1 Rb at 2.83 Å
Volume 319.7 Å³ per formula unit, formation energy -1.835 eV/atom